Sr2CuH2Se4O12 polymorphs (computed, machine-learned potential, ±14 kJ/mol)

1) P-1, 315.6 Å³ per formula unit, energy above the lowest 193.8 kJ/mol; a = 5.354 Å, b = 7.219 Å, c = 8.740 Å, α = 76.7 °, β = 74.3 °, γ = 82.3 °
   Sr: 7 O at 2.48–2.76 Å
   Cu: 4 O at 1.92–2.03 Å
   H: 1 O at 0.96 Å
   Se: 3 O at 1.64–1.90 Å
   O: 0 to 1 H at 0.96 Å, 0 to 1 Cu at 1.92–2.03 Å, 0 to 2 Sr at 2.48–2.76 Å, 0 to 2 Se at 1.64–1.90 Å
2) P-1, 291.4 Å³ per formula unit, energy above the lowest 0.0 kJ/mol; a = 5.249 Å, b = 6.910 Å, c = 9.013 Å, α = 67.7 °, β = 75.3 °, γ = 80.2 °
   Sr: 9 O at 2.53–2.89 Å
   Cu: 4 O at 1.93–1.96 Å
   H: 1 O at 0.99 Å
   Se: 3 O at 1.65–1.80 Å
   O: 1 Se at 1.65–1.80 Å, 1 to 3 Sr at 2.53–2.89 Å, 0 to 1 H at 0.99 Å, 0 to 1 Cu at 1.93–1.96 Å

Sr2CuNd2MnO8 polymorphs (±2 kcal/mol)

A) C2/m, 177.6 Å³ per formula unit, energy above the lowest 0.0 kcal/mol
   Sr: 9 O at 2.49–2.79 Å
   Nd: 9 O at 2.23–2.70 Å
   Mn: 6 O at 1.85–2.00 Å
   Cu: 6 O at 1.88–2.34 Å
   O: 0 to 2 Mn at 1.85–2.00 Å, 0 to 2 Cu at 1.88–2.34 Å, 0 to 5 Nd at 2.23–2.70 Å, 0 to 5 Sr at 2.49–2.79 Å
B) P4/mmm, 178.7 Å³ per formula unit, energy above the lowest 24.5 kcal/mol
   Sr: 9 O at 2.45–2.72 Å
   Nd: 9 O at 2.19–2.68 Å
   Mn: 6 O at 1.89–2.34 Å
   Cu: 6 O at 1.89–2.02 Å
   O: 0 to 4 Nd at 2.19–2.68 Å, 0 to 2 Mn at 1.89–2.34 Å, 0 to 4 Sr at 2.45–2.72 Å, 0 to 2 Cu at 1.89–2.02 Å